Mixtures of solids and their lowest-energy products at 0 K (calculated)

GeO2 + 2 CuO = Cu2GeO4
Formation energies (kcal/mol): GeO2 -139; CuO -37; Cu2GeO4 -213.
ΔE = 1×(-213) − 1×(-139) − 2×(-37) = 0 ± 3 kcal/mol

Gd2Te3 + Bi: no products of lower energy found

MgI2 + Sm = Mg + SmI2
Formation energies (kcal/mol): MgI2 -88; Sm 0; Mg 0; SmI2 -128.
ΔE = 1×(0) + 1×(-128) − 1×(-88) − 1×(0) = -40 ± 1.8 kcal/mol

CaTe + In: no products of lower energy found


Relaxed crystal structures (±0.7 kcal/mol per atom)

### PbGeO3
Space group R-3 (No. 148), 30 atoms in the conventional cell
Cell: a = 4.983 Å, c = 21.066 Å
Ge ×6 at 0.3333 0.6667 0.8332; neighbours 6 O at 1.88 Å, 3 Ge at 2.88 Å
Pb ×6 at 0.6667 0.3333 0.7273; neighbours 3 O at 2.21 Å
O ×18 at 0.2922 0.3332 0.7838; neighbours 2 Ge at 1.88 Å, 1 Pb at 2.21 Å
Volume 75.5 Å³ per formula unit, formation energy -195 kcal/mol

### Pb5Ge2SO12
Space group P1 (No. 1), 40 atoms in the conventional cell
Cell: a = 7.323 Å, b = 10.051 Å, c = 10.057 Å, α = 60.27 °, β = 89.47 °, γ = 89.26 °
Ge ×1 at 0.5073 0.6142 0.4028; neighbours 4 O at 1.74–1.76 Å
Ge ×1 at 0.0053 0.0188 0.3817; neighbours 4 O at 1.73–1.77 Å
Ge ×1 at 0.9970 0.6035 0.0140; neighbours 4 O at 1.73–1.78 Å
Ge ×1 at 0.0028 0.3779 0.6028; neighbours 4 O at 1.74–1.78 Å
Pb ×1 at 0.4935 0.2416 0.7421; neighbours 6 O at 2.14–3.07 Å
Pb ×1 at 0.4676 0.9957 0.2426; neighbours 5 O at 2.25–2.95 Å
Pb ×1 at 0.5025 0.7281 0.0333; neighbours 6 O at 2.33–3.08 Å
Pb ×1 at 0.9817 0.7381 0.2553; neighbours 6 O at 2.26–2.95 Å
Pb ×1 at 0.9967 0.0271 0.7341; neighbours 5 O at 2.20–2.77 Å
Pb ×1 at 0.9820 0.2365 0.0321; neighbours 5 O at 2.20–2.87 Å
Pb ×1 at 0.7682 0.6713 0.6507; neighbours 7 O at 2.32–3.05 Å
Pb ×1 at 0.2496 0.3696 0.3065; neighbours 7 O at 2.38–2.92 Å
Pb ×1 at 0.7653 0.3198 0.3412; neighbours 8 O at 2.47–2.81 Å
Pb ×1 at 0.2347 0.6607 0.6680; neighbours 8 O at 2.33–3.05 Å
S ×1 at 0.4930 0.9834 0.6161; neighbours 4 O at 1.47–1.49 Å
S ×1 at 0.5062 0.4039 0.9829; neighbours 4 O at 1.47–1.49 Å
O ×1 at 0.6582 0.9213 0.7096; neighbours 1 S at 1.47 Å, 3 Pb at 2.77–3.06 Å
O ×1 at 0.6546 0.3487 0.9217; neighbours 1 S at 1.48 Å, 2 Pb at 2.64–2.80 Å
O ×1 at 0.7177 0.7000 0.3905; neighbours 1 Ge at 1.75 Å, 2 Pb at 2.28–2.52 Å
O ×1 at 0.1872 0.0878 0.2484; neighbours 1 Ge at 1.77 Å, 2 Pb at 2.25–2.45 Å
O ×1 at 0.2043 0.6188 0.0928; neighbours 1 Ge at 1.76 Å, 3 Pb at 2.38–2.93 Å
O ×1 at 0.1764 0.2382 0.6777; neighbours 1 Ge at 1.75 Å, 2 Pb at 2.33–2.42 Å
O ×1 at 0.8195 0.0964 0.2560; neighbours 1 Ge at 1.76 Å, 3 Pb at 2.31–2.81 Å
O ×1 at 0.8271 0.6763 0.0851; neighbours 1 Ge at 1.75 Å, 2 Pb at 2.39–2.43 Å
O ×1 at 0.8085 0.2622 0.6428; neighbours 1 Ge at 1.76 Å, 3 Pb at 2.47–2.81 Å
O ×1 at 0.3304 0.9257 0.7149; neighbours 1 S at 1.47 Å, 3 Pb at 2.68–3.08 Å
O ×1 at 0.3301 0.3813 0.9282; neighbours 1 S at 1.47 Å, 3 Pb at 2.81–3.07 Å
O ×1 at 0.3428 0.7609 0.3386; neighbours 1 Ge at 1.75 Å, 3 Pb at 2.26–3.05 Å
O ×1 at 0.4884 0.9313 0.5013; neighbours 1 S at 1.49 Å, 3 Pb at 2.35–3.05 Å
O ×1 at 0.5344 0.5705 0.9251; neighbours 1 S at 1.49 Å, 2 Pb at 2.33–2.96 Å
O ×1 at 0.4562 0.4825 0.5927; neighbours 1 Ge at 1.74 Å, 2 Pb at 2.14–2.77 Å
O ×1 at 0.0006 0.1172 0.4856; neighbours 1 Ge at 1.76 Å, 3 Pb at 2.20–2.92 Å
O ×1 at 0.9686 0.4009 0.1167; neighbours 1 Ge at 1.78 Å, 3 Pb at 2.20–2.73 Å
O ×1 at 0.0233 0.4820 0.3998; neighbours 1 Ge at 1.78 Å, 3 Pb at 2.26–2.76 Å
O ×1 at 0.4953 0.1533 0.5354; neighbours 1 S at 1.48 Å, 3 Pb at 2.63–2.88 Å
O ×1 at 0.5101 0.3217 0.1513; neighbours 1 S at 1.47 Å, 3 Pb at 2.64–2.95 Å
O ×1 at 0.5054 0.5282 0.2866; neighbours 1 Ge at 1.76 Å, 3 Pb at 2.33–2.66 Å
O ×1 at 0.0059 0.8213 0.4978; neighbours 1 Ge at 1.73 Å, 3 Pb at 2.32–2.95 Å
O ×1 at 0.0001 0.6821 0.8175; neighbours 1 Ge at 1.73 Å, 2 Pb at 2.35–2.44 Å
O ×1 at 0.0016 0.5009 0.6777; neighbours 1 Ge at 1.74 Å, 2 Pb at 2.32 Å
Volume 321.4 Å³ per formula unit, formation energy -714 kcal/mol

### Pb2GeSe4O12
Space group P2_1/c (No. 14), 38 atoms in the conventional cell
Cell: a = 8.918 Å, b = 6.592 Å, c = 9.217 Å, β = 96.17 °
Ge ×2 at 0.0000 0.0000 0.0000; neighbours 6 O at 1.87–1.91 Å
Pb ×4 at 0.5341 0.2330 0.9030; neighbours 7 O at 2.33–3.03 Å
Se ×4 at 0.8394 0.1879 0.7052; neighbours 3 O at 1.67–1.74 Å
Se ×4 at 0.2373 0.1846 0.6307; neighbours 3 O at 1.69–1.73 Å
O ×4 at 0.9659 0.3814 0.6773; neighbours 1 Se at 1.74 Å, 1 Ge at 1.87 Å
O ×4 at 0.8708 0.1916 0.8937; neighbours 1 Se at 1.73 Å, 1 Ge at 1.91 Å, 1 Pb at 3.03 Å
O ×4 at 0.6745 0.3097 0.6876; neighbours 1 Se at 1.67 Å, 2 Pb at 2.51–2.80 Å
O ×4 at 0.3452 0.3602 0.7253; neighbours 1 Se at 1.69 Å, 2 Pb at 2.37–2.98 Å
O ×4 at 0.3713 0.0582 0.5475; neighbours 1 Se at 1.70 Å, 2 Pb at 2.33–2.49 Å
O ×4 at 0.1680 0.3295 0.4826; neighbours 1 Se at 1.73 Å, 1 Ge at 1.89 Å
Volume 269.3 Å³ per formula unit, formation energy -520 kcal/mol

### SrPbGeO4
Space group P2_12_12_1 (No. 19), 28 atoms in the conventional cell
Cell: a = 5.970 Å, b = 7.276 Å, c = 9.907 Å
Sr ×4 at 0.9785 0.2486 0.2913; neighbours 8 O at 2.45–2.72 Å
Ge ×4 at 0.0244 0.4632 0.5871; neighbours 4 O at 1.73–1.77 Å
Pb ×4 at 0.9323 0.4385 0.9071; neighbours 3 O at 2.22–2.32 Å
O ×4 at 0.9521 0.5607 0.4307; neighbours 1 Ge at 1.76 Å, 1 Pb at 2.31 Å, 2 Sr at 2.62–2.66 Å
O ×4 at 0.2503 0.5538 0.6749; neighbours 1 Ge at 1.73 Å, 2 Sr at 2.45–2.61 Å
O ×4 at 0.1080 0.2366 0.5493; neighbours 1 Ge at 1.76 Å, 1 Pb at 2.22 Å, 2 Sr at 2.67–2.72 Å
O ×4 at 0.7884 0.4892 0.6928; neighbours 1 Ge at 1.77 Å, 1 Pb at 2.32 Å, 2 Sr at 2.54–2.67 Å
Volume 107.6 Å³ per formula unit, formation energy -361 kcal/mol

### Pr5Ge3O13
Space group P6_3/m (No. 176), 42 atoms in the conventional cell
Cell: a = 9.761 Å, c = 7.199 Å
Pr ×4 at 0.6667 0.3333 0.4995; neighbours 9 O at 2.44–2.86 Å
Pr ×6 at 0.2317 0.9935 0.7500; neighbours 7 O at 2.29–2.74 Å
Ge ×6 at 0.3994 0.3722 0.7500; neighbours 4 O at 1.74–1.76 Å
O ×6 at 0.1777 0.6900 0.7500; neighbours 1 Ge at 1.74 Å, 3 Pr at 2.44–2.74 Å
O ×12 at 0.3429 0.2452 0.5573; neighbours 1 Ge at 1.76 Å, 3 Pr at 2.41–2.86 Å
O ×2 at 0.0000 0.0000 0.7500; neighbours 3 Pr at 2.29 Å
O ×6 at 0.6069 0.4762 0.7500; neighbours 1 Ge at 1.75 Å, 3 Pr at 2.47–2.52 Å
Volume 297.0 Å³ per formula unit, formation energy -1468 kcal/mol

### Sr2PrGeO6
Space group Fm-3m (No. 225), 40 atoms in the conventional cell
Cell: a = 8.102 Å
Sr ×8 at 0.7500 0.2500 0.2500; neighbours 12 O at 2.87 Å
Pr ×4 at 0.0000 0.0000 0.0000; neighbours 6 O at 2.17 Å
Ge ×4 at 0.5000 0.0000 0.0000; neighbours 6 O at 1.89 Å
O ×24 at 0.2327 0.0000 0.5000; neighbours 1 Ge at 1.89 Å, 1 Pr at 2.17 Å, 4 Sr at 2.87 Å
Volume 133.0 Å³ per formula unit, formation energy -671 kcal/mol


Mixtures of solids and their lowest-energy products at 0 K

GeO2 + Pb: no products of lower energy found
2 GaF3 + 3 Zn -> 2 Ga + 3 ZnF2   -47 ± 20 kJ/mol


Solid-state reactions, energies at 0 K

3 GeO2 + Sb2O3 ⟶ Ge3Sb2O9
Formation energies (eV): GeO2 -6.01; Sb2O3 -7.41; Ge3Sb2O9 -25.04.
ΔE = 1×(-25.04) − 3×(-6.01) − 1×(-7.41) = 0.40 ± 0.2 eV

3 Ag2Se + Cs2Se ⟶ 2 CsAg3Se2
Formation energies (eV): Ag2Se -0.43; Cs2Se -3.88; CsAg3Se2 -3.30.
ΔE = 2×(-3.30) − 3×(-0.43) − 1×(-3.88) = -1.43 ± 0.4 eV

2 PbBr2 + CsBr ⟶ CsPb2Br5
Formation energies (eV): PbBr2 -2.74; CsBr -4.15; CsPb2Br5 -9.94.
ΔE = 1×(-9.94) − 2×(-2.74) − 1×(-4.15) = -0.31 ± 0.06 eV

Bi2O3 + 2 Al2O3 ⟶ Al4Bi2O9
Formation energies (eV): Bi2O3 -5.924; Al2O3 -17.463; Al4Bi2O9 -41.062.
ΔE = 1×(-41.062) − 1×(-5.924) − 2×(-17.463) ≈ -0.21 ± 0.2 eV